Crystal structure (calculated, from a machine-learned potential, ±0.7 kcal/mol per atom)

### Cu13SnVAs2S16
Space group P222_1 (No. 17), 132 atoms in the conventional cell
Cell: a = 10.578 Å, b = 10.581 Å, c = 21.241 Å
V ×2; neighbours 4 S at 2.21 Å
V ×2; neighbours 4 S at 2.21 Å
Cu ×4; neighbours 4 S at 2.29–2.31 Å
Cu ×4; neighbours 4 S at 2.30–2.32 Å
Cu ×4; neighbours 4 S at 2.29–2.31 Å
Cu ×4; neighbours 4 S at 2.28–2.33 Å
Cu ×4; neighbours 4 S at 2.28–2.34 Å
Cu ×4; neighbours 4 S at 2.27–2.37 Å
Cu ×4; neighbours 4 S at 2.28–2.30 Å
Cu ×4; neighbours 4 S at 2.27–2.36 Å
Cu ×4; neighbours 4 S at 2.28–2.36 Å
Cu ×2; neighbours 4 S at 2.29–2.31 Å
Cu ×2; neighbours 4 S at 2.32 Å
Cu ×2; neighbours 4 S at 2.30 Å
Cu ×4; neighbours 4 S at 2.29–2.32 Å
Cu ×2; neighbours 4 S at 2.31–2.33 Å
Cu ×4; neighbours 4 S at 2.27–2.31 Å
Sn ×2; neighbours 4 S at 2.39 Å
Sn ×2; neighbours 4 S at 2.39 Å
As ×2; neighbours 4 S at 2.21 Å
As ×2; neighbours 4 S at 2.21 Å
As ×4; neighbours 4 S at 2.21 Å
S ×4; neighbours 1 V at 2.21 Å, 4 Cu at 2.29–2.34 Å
S ×4; neighbours 1 V at 2.21 Å, 4 Cu at 2.31–2.37 Å
S ×4; neighbours 1 As at 2.21 Å, 3 Cu at 2.28–2.33 Å
S ×4; neighbours 3 Cu at 2.27 Å, 1 Sn at 2.39 Å
S ×4; neighbours 1 As at 2.21 Å, 3 Cu at 2.28–2.32 Å
S ×4; neighbours 3 Cu at 2.28–2.30 Å, 1 Sn at 2.39 Å
S ×4; neighbours 1 As at 2.21 Å, 3 Cu at 2.28–2.31 Å
S ×4; neighbours 3 Cu at 2.27–2.29 Å, 1 Sn at 2.39 Å
S ×4; neighbours 3 Cu at 2.27–2.29 Å, 1 Sn at 2.39 Å
S ×4; neighbours 1 As at 2.21 Å, 3 Cu at 2.29–2.32 Å
S ×4; neighbours 1 As at 2.21 Å, 3 Cu at 2.29 Å
S ×4; neighbours 1 As at 2.21 Å, 3 Cu at 2.28–2.33 Å
S ×4; neighbours 1 As at 2.21 Å, 3 Cu at 2.28–2.32 Å
S ×4; neighbours 1 As at 2.21 Å, 3 Cu at 2.29–2.31 Å
S ×4; neighbours 1 V at 2.21 Å, 4 Cu at 2.30–2.36 Å
S ×4; neighbours 1 V at 2.21 Å, 4 Cu at 2.30–2.36 Å
Volume 594.3 Å³ per formula unit, formation energy -336 kcal/mol